Relaxed crystal structure (calculated, from a machine-learned potential, ±0.007 eV per atom)

### N2
Space group Pnma (No. 62), 4 atoms in the conventional cell
Cell: a = 2.143 Å, b = 5.625 Å, c = 3.483 Å
N ×4 at 0.5307 0.7500 0.3568; neighbours 2 N at 1.30 Å
Volume 21.0 Å³ per formula unit, formation energy 2.78 eV per formula unit